# Crystal structure (calculated, from a machine-learned potential, ±0.03 eV per atom)

AgSbTe2
Space group Amm2 (No. 38), 8 atoms in the conventional cell
Cell: a = 3.082 Å, b = 5.921 Å, c = 12.027 Å
Ag ×2 at 0.0000 0.0000 0.1286
Sb ×2 at 0.0000 0.0000 0.3597
Te ×2 at 0.0000 0.5000 0.3977
Te ×2 at 0.0000 0.0000 0.6143
Volume 109.8 Å³ per formula unit, formation energy 0.21 eV per formula unit

# Crystal structure (±0.7 kcal/mol per atom)

RbTe2O6
Space group R-3m (No. 166), 54 atoms in the conventional cell
Cell: a = 7.230 Å, c = 18.135 Å
Rb ×6 at 0.0000 0.0000 0.3788; neighbours 15 O at 3.14–3.65 Å
Te ×9 at 0.8333 0.1667 0.1667; neighbours 6 O at 1.87–1.93 Å
Te ×3 at 0.6667 0.3333 0.3333; neighbours 6 O at 2.11 Å
O ×18 at 0.5958 0.7979 0.4831; neighbours 2 Te at 1.93 Å, 2 Rb at 3.16–3.56 Å
O ×18 at 0.9473 0.4737 0.3982; neighbours 2 Te at 1.87–2.11 Å, 3 Rb at 3.14–3.65 Å
Volume 136.8 Å³ per formula unit, formation energy -274 kcal/mol